# Crystal structures of Na2CO3 (calculated, machine-learned potential, ±4 kJ/mol)

A) P6_3/mmc, 71.8 Å³ per formula unit, energy above the lowest 17.6 kJ/mol; a = 5.191 Å, c = 6.153 Å
   Na: 6 O at 2.30–2.60 Å
   C: 3 O at 1.28 Å
   O: 1 C at 1.28 Å, 4 Na at 2.30–2.60 Å

B) C2/m, 66.9 Å³ per formula unit, energy above the lowest 3.3 kJ/mol; a = 8.784 Å, b = 5.253 Å, c = 5.957 Å, β = 103.2 °
   Na: 6 to 9 O at 2.27–2.84 Å
   C: 3 O at 1.28 Å
   O: 1 C at 1.28 Å, 5 Na at 2.27–2.84 Å

C) P2_1/c, 66.8 Å³ per formula unit, energy above the lowest 0.0 kJ/mol; a = 17.796 Å, b = 5.206 Å, c = 19.110 Å, β = 115.2 °
   Na: 6 to 9 O at 2.27–3.04 Å
   C: 3 O at 1.28 Å
   O: 1 C at 1.28 Å, 4 to 5 Na at 2.27–3.04 Å

---

# Crystal structures of Na2Ca5TiSi4O16F2 (±5 kcal/mol)

1) P1, 390.2 Å³ per formula unit, relative energy 3.9 kcal/mol; a = 5.706 Å, b = 7.372 Å, c = 9.678 Å, α = 78.7 °, β = 78.0 °, γ = 89.8 °
   Na: 2 F at 2.22–2.36 Å, 4 to 6 O at 2.31–2.81 Å
   Ca: 4 to 6 O at 2.30–2.89 Å, 0 to 2 F at 2.26–2.29 Å
   Ti: 6 O at 1.74–2.15 Å
   Si: 4 O at 1.59–1.66 Å
   O: 0 to 2 Si at 1.59–1.66 Å, 0 to 3 Ca at 2.30–2.89 Å, 0 to 2 Na at 2.31–2.81 Å, 0 to 1 Ti at 1.74–2.15 Å
   F: 2 Na at 2.22–2.36 Å, 2 Ca at 2.26–2.29 Å
2) P1, 388.7 Å³ per formula unit, relative energy 12.2 kcal/mol; a = 5.719 Å, b = 7.324 Å, c = 9.695 Å, α = 101.3 °, β = 102.3 °, γ = 90.0 °
   Na: 1 to 2 F at 2.19–2.38 Å, 6 O at 2.33–2.93 Å
   Ca: 0 to 2 F at 2.25–2.36 Å, 5 to 6 O at 2.27–2.73 Å
   Ti: 6 O at 1.77–2.15 Å
   Si: 4 O at 1.58–1.68 Å
   O: 0 to 1 Ti at 1.77–2.15 Å, 0 to 3 Ca at 2.27–2.73 Å, 0 to 2 Si at 1.58–1.68 Å, 0 to 2 Na at 2.33–2.93 Å
   F: 1 to 2 Na at 2.19–2.38 Å, 2 to 3 Ca at 2.25–2.36 Å
3) P2_1, 384.0 Å³ per formula unit, relative energy 0.0 kcal/mol; a = 7.270 Å, b = 5.659 Å, c = 19.001 Å, β = 100.8 °
   Na: 2 F at 2.23–2.38 Å, 4 O at 2.31–3.03 Å
   Ca: 6 to 8 O at 2.31–3.14 Å, 0 to 2 F at 2.22–2.41 Å
   Ti: 6 O at 1.70–2.25 Å
   Si: 4 O at 1.59–1.67 Å
   O: 0 to 2 Si at 1.59–1.67 Å, 1 to 3 Ca at 2.31–3.14 Å, 0 to 1 Ti at 1.70–2.25 Å, 0 to 2 Na at 2.31–3.03 Å
   F: 2 Ca at 2.22–2.41 Å, 2 Na at 2.23–2.38 Å

---

# Crystal structures of Na2CaPO4F (±7 meV/atom)

a) Cm, 114.0 Å³ per formula unit, energy above the lowest 29 meV/atom
   Na: 4 to 5 O at 2.27–3.05 Å, 2 F at 2.27–2.61 Å
   Ca: 4 to 5 O at 2.23–3.13 Å, 2 F at 2.29–2.51 Å
   P: 4 O at 1.51–1.55 Å
   O: 1 P at 1.51–1.55 Å, 2 to 3 Na at 2.27–3.05 Å, 1 to 2 Ca at 2.23–3.13 Å
   F: 4 Na at 2.27–2.61 Å, 2 Ca at 2.29–2.51 Å
b) P2_1/c, 113.3 Å³ per formula unit, energy above the lowest 0 meV/atom
   Na: 2 F at 2.29–2.48 Å, 4 O at 2.32–2.49 Å
   Ca: 5 O at 2.31–3.03 Å, 2 F at 2.28–2.37 Å
   P: 4 O at 1.53–1.55 Å
   O: 1 P at 1.53–1.55 Å, 1 to 2 Ca at 2.31–3.03 Å, 1 to 3 Na at 2.32–2.49 Å
   F: 2 Ca at 2.28–2.37 Å, 4 Na at 2.29–2.48 Å

---

# Crystal structures of Na2CdMnFeP3O12

1) P1, 225.5 Å³ per formula unit, energy above the lowest 3 meV/atom
   Na: 6 to 8 O at 2.29–3.03 Å
   Mn: 6 O at 2.03–2.28 Å
   Cd: 6 O at 2.22–2.53 Å
   Fe: 6 O at 1.96–2.15 Å
   P: 4 O at 1.52–1.56 Å
   O: 1 P at 1.52–1.56 Å, 0 to 1 Mn at 2.03–2.28 Å, 0 to 2 Na at 2.29–3.03 Å, 0 to 1 Fe at 1.96–2.15 Å, 0 to 2 Cd at 2.22–2.53 Å

2) C2, 225.3 Å³ per formula unit, energy above the lowest 0 meV/atom
   Na: 6 to 8 O at 2.31–3.02 Å
   Mn: 6 O at 2.04–2.27 Å
   Cd: 6 O at 2.27–2.37 Å
   Fe: 6 O at 1.95–2.13 Å
   P: 4 O at 1.51–1.56 Å
   O: 1 P at 1.51–1.56 Å, 0 to 1 Mn at 2.04–2.27 Å, 0 to 2 Na at 2.31–3.02 Å, 0 to 1 Fe at 1.95–2.13 Å, 0 to 1 Cd at 2.27–2.37 Å

---

# Crystal structures of Na2CdSnS4

A) C2, 208.1 Å³ per formula unit, relative energy 0 meV/atom; a = 9.044 Å, b = 10.134 Å, c = 6.405 Å, β = 134.9 °
   Na (0.000, 0.013, 0.500): 4 S at 2.70 Å
   Na (0.500, 0.264, 0.000): 4 S at 2.80 Å
   Cd (0.500, 0.014, 0.500): 4 S at 2.52 Å
   Sn (0.000, 0.264, 0.000): 4 S at 2.38 Å
   S (0.765, 0.141, 0.553): 1 Sn at 2.38 Å, 1 Cd at 2.52 Å, 2 Na at 2.71–2.81 Å
   S (0.788, 0.388, 0.023): 1 Sn at 2.38 Å, 1 Cd at 2.52 Å, 2 Na at 2.70–2.80 Å

B) I-4, 207.5 Å³ per formula unit, relative energy 0 meV/atom; a = 6.435 Å, c = 10.021 Å
   Na (0.000, 0.000, 0.500): 4 S at 2.70 Å
   Na (0.500, 0.000, 0.750): 4 S at 2.81 Å
   Cd (0.500, 0.500, 0.500): 4 S at 2.52 Å
   Sn (0.000, 0.500, 0.750): 4 S at 2.38 Å
   S (0.765, 0.712, 0.626): 1 Sn at 2.38 Å, 1 Cd at 2.52 Å, 2 Na at 2.70–2.81 Å

---

# Crystal structures of Na2CoSiCO7

A) P2_1/m, 145.7 Å³ per formula unit, energy above the lowest 45 meV/atom; a = 10.005 Å, b = 6.185 Å, c = 10.435 Å, β = 115.5 °
   Na: 7 O at 2.19–2.86 Å
   Co: 4 to 5 O at 1.83–1.95 Å
   Si: 4 O at 1.61–1.65 Å
   C: 3 O at 1.24–1.35 Å
   O: 0 to 1 C at 1.24–1.35 Å, 2 Na at 2.19–2.86 Å, 0 to 1 Co at 1.83–1.95 Å, 0 to 1 Si at 1.61–1.65 Å

B) P-1, 145.9 Å³ per formula unit, energy above the lowest 43 meV/atom; a = 5.057 Å, b = 11.194 Å, c = 11.204 Å, α = 67.0 °, β = 89.1 °, γ = 89.2 °
   Na: 7 O at 2.22–2.87 Å
   Co: 5 O at 1.82–2.37 Å
   Si: 4 O at 1.60–1.66 Å
   C: 3 O at 1.24–1.34 Å
   O: 0 to 1 C at 1.24–1.34 Å, 2 Na at 2.22–2.87 Å, 0 to 1 Co at 1.82–2.37 Å, 0 to 1 Si at 1.60–1.66 Å

C) P2_1/m, 139.0 Å³ per formula unit, energy above the lowest 0 meV/atom; a = 5.048 Å, b = 6.225 Å, c = 8.854 Å, β = 92.1 °
   Na: 7 O at 2.25–2.86 Å
   Co: 6 O at 1.84–1.93 Å
   Si: 4 O at 1.61–1.63 Å
   C: 3 O at 1.23–1.31 Å
   O: 0 to 1 C at 1.23–1.31 Å, 2 Na at 2.25–2.86 Å, 0 to 1 Co at 1.84–1.93 Å, 0 to 1 Si at 1.61–1.63 Å